## Relaxed crystal structures (computed, ±0.7 kcal/mol per atom)

Mg3Si2O9
Space group Cm (No. 8), 28 atoms in the conventional cell
Cell: a = 5.160 Å, b = 9.725 Å, c = 14.875 Å, β = 93.18 °
Mg ×2 at 0.8545 0.5000 0.7747
Mg ×4 at 0.8372 0.1817 0.7771
Si ×4 at 0.5050 0.1630 0.9624
O ×2 at 0.5037 0.0000 0.9935
O ×4 at 0.2621 0.2515 0.9976
O ×4 at 0.4866 0.1651 0.8528
O ×2 at 0.4343 0.5000 0.8226
O ×2 at 0.2387 0.5000 0.7372
O ×4 at 0.6775 0.3373 0.7137
Volume 372.7 Å³ per formula unit, formation energy -762 kcal/mol

---

Ba2TbTaO6
Space group I4/m (No. 87), 20 atoms in the conventional cell
Cell: a = 5.952 Å, c = 8.491 Å
Ba ×4 at 0.5000 0.0000 0.2500
Tb ×2 at 0.5000 0.5000 0.0000
Ta ×2 at 0.5000 0.5000 0.5000
O ×8 at 0.7975 0.2664 0.0000
O ×4 at 0.5000 0.5000 0.2651
Volume 150.4 Å³ per formula unit, formation energy -809 kcal/mol

---

MgFe6Sb10I6O18
Space group P1 (No. 1), 41 atoms in the conventional cell
Cell: a = 7.769 Å, b = 8.948 Å, c = 12.489 Å, α = 76.32 °, β = 86.87 °, γ = 72.96 °
Mg ×1 at 0.7714 0.6813 0.7832
Fe ×1 at 0.7639 0.9577 0.3388
Fe ×1 at 0.2740 0.0304 0.6562
Fe ×1 at 0.0365 0.9231 0.1283
Fe ×1 at 0.9762 0.0563 0.8716
Fe ×1 at 0.6245 0.0716 0.0569
Fe ×1 at 0.3893 0.9037 0.9434
Sb ×1 at 0.8774 0.2270 0.4894
Sb ×1 at 0.1171 0.8118 0.5095
Sb ×1 at 0.2751 0.1234 0.2640
Sb ×1 at 0.7499 0.9968 0.6509
Sb ×1 at 0.5057 0.2576 0.7689
Sb ×1 at 0.4855 0.7663 0.2439
Sb ×1 at 0.1925 0.2627 0.9957
Sb ×1 at 0.8075 0.7191 0.0130
Sb ×1 at 0.8000 0.2926 0.2001
Sb ×1 at 0.2091 0.6784 0.8094
I ×1 at 0.7197 0.3783 0.9318
I ×1 at 0.2899 0.6264 0.0768
I ×1 at 0.9288 0.6482 0.3002
I ×1 at 0.0756 0.3307 0.7016
I ×1 at 0.4754 0.3380 0.4135
I ×1 at 0.5459 0.7042 0.6129
O ×1 at 0.1512 0.0557 0.9891
O ×1 at 0.8651 0.9240 0.0073
O ×1 at 0.8599 0.8825 0.4864
O ×1 at 0.1189 0.0289 0.5371
O ×1 at 0.7872 0.0844 0.1777
O ×1 at 0.1986 0.9054 0.8054
O ×1 at 0.4457 0.1397 0.9134
O ×1 at 0.5608 0.8551 0.0936
O ×1 at 0.7639 0.1189 0.7719
O ×1 at 0.2305 0.9261 0.2281
O ×1 at 0.4851 0.0986 0.6798
O ×1 at 0.5211 0.9443 0.3026
O ×1 at 0.0485 0.2522 0.1450
O ×1 at 0.9699 0.6851 0.8717
O ×1 at 0.0801 0.7296 0.6665
O ×1 at 0.9005 0.1539 0.3473
O ×1 at 0.6244 0.7887 0.8932
O ×1 at 0.3807 0.1840 0.1153
Volume 806.4 Å³ per formula unit, formation energy -1193 kcal/mol